Crystal structures (computed, ±3 kJ/mol per atom)

### Ga2I3
Space group P2_1/c (No. 14), 20 atoms in the conventional cell
Cell: a = 7.610 Å, b = 8.434 Å, c = 13.548 Å, β = 123.61 °
Ga ×4 at 0.6258 0.4001 0.5591; neighbours 1 Ga at 2.38 Å, 3 I at 2.60–2.61 Å
Ga ×4 at 0.2582 0.1264 0.2127
I ×4 at 0.9165 0.9914 0.2664; neighbours 1 Ga at 2.60 Å
I ×4 at 0.1907 0.7042 0.5439; neighbours 1 Ga at 2.61 Å
I ×4 at 0.4376 0.3389 0.0840; neighbours 1 Ga at 2.60 Å
Volume 181.0 Å³ per formula unit, formation energy -239 kJ/mol

### GaI2
Space group R3c (No. 161), 108 atoms in the conventional cell
Cell: a = 24.860 Å, c = 7.644 Å
Ga ×18 at 0.1611 0.0090 0.8942; neighbours 1 I at 3.22 Å
Ga ×18 at 0.3348 0.4727 0.5619; neighbours 4 I at 2.53–2.60 Å
I ×18 at 0.4127 0.2412 0.0216; neighbours 1 Ga at 2.53 Å
I ×18 at 0.5103 0.4319 0.0520; neighbours 1 Ga at 2.56 Å
I ×18 at 0.0942 0.9974 0.5039; neighbours 1 Ga at 2.60 Å
I ×18 at 0.4033 0.0745 0.9821; neighbours 2 Ga at 2.55–3.22 Å
Volume 113.6 Å³ per formula unit, formation energy -158 kJ/mol

### KGaI4
Space group P2_1/c (No. 14), 24 atoms in the conventional cell
Cell: a = 8.081 Å, b = 7.752 Å, c = 15.893 Å, β = 96.20 °
K ×4 at 0.2424 0.9976 0.6428; neighbours 8 I at 3.49–4.09 Å
Ga ×4 at 0.2565 0.8615 0.3614; neighbours 4 I at 2.55 Å
I ×4 at 0.3634 0.3428 0.9118; neighbours 1 Ga at 2.55 Å, 2 K at 3.60–4.09 Å
I ×4 at 0.0777 0.8979 0.2195; neighbours 1 Ga at 2.56 Å, 2 K at 3.61–3.65 Å
I ×4 at 0.5102 0.1474 0.1596; neighbours 1 Ga at 2.56 Å, 2 K at 3.49–3.71 Å
I ×4 at 0.0773 0.7365 0.4696; neighbours 1 Ga at 2.56 Å, 2 K at 3.56–3.62 Å
Volume 247.4 Å³ per formula unit, formation energy -583 kJ/mol

### K3GaI6
Space group Fm-3m (No. 225), 40 atoms in the conventional cell
Cell: a = 11.959 Å
K ×8 at 0.2500 0.2500 0.2500; neighbours 12 I at 4.24 Å
K ×4 at 0.5000 0.0000 0.5000; neighbours 6 I at 3.23 Å
Ga ×4 at 0.0000 0.0000 0.5000; neighbours 6 I at 2.75 Å
I ×24 at 0.2297 0.0000 0.5000; neighbours 1 Ga at 2.75 Å, 5 K at 3.23–4.24 Å
Volume 427.6 Å³ per formula unit, formation energy -1048 kJ/mol

### LiGaI3
Space group P2_1/m (No. 11), 20 atoms in the conventional cell
Cell: a = 7.069 Å, b = 11.199 Å, c = 8.324 Å, β = 91.98 °
Li ×2 at 0.5000 0.5000 0.0000; neighbours 6 I at 2.90–3.01 Å
Li ×2 at 0.0000 0.5000 0.5000; neighbours 6 I at 2.94–3.07 Å
Ga ×2 at 0.5264 0.2500 0.5318; neighbours 1 Ga at 2.42 Å, 3 I at 2.60–2.62 Å
Ga ×2 at 0.3694 0.7500 0.7421; neighbours 1 Ga at 2.42 Å, 3 I at 2.60 Å
I ×2 at 0.8376 0.7500 0.4329; neighbours 1 Ga at 2.60 Å, 2 Li at 3.07 Å
I ×4 at 0.1595 0.5693 0.8198; neighbours 1 Ga at 2.60 Å, 2 Li at 2.90–2.96 Å
I ×4 at 0.6720 0.0667 0.6880; neighbours 1 Ga at 2.62 Å, 2 Li at 2.94–3.00 Å
I ×2 at 0.6455 0.7500 0.9572; neighbours 1 Ga at 2.60 Å, 2 Li at 3.01 Å
Volume 164.6 Å³ per formula unit, formation energy -440 kJ/mol

### Li4Ga3Si3IO12
Space group P-43n (No. 218), 46 atoms in the conventional cell
Cell: a = 8.600 Å
Li ×8 at 0.6887 0.3113 0.3113; neighbours 3 O at 1.98 Å, 1 I at 2.81 Å
Ga ×6 at 0.5000 0.2500 0.0000; neighbours 4 O at 1.82 Å
Si ×6 at 0.5000 0.0000 0.7500; neighbours 4 O at 1.63 Å
I ×2 at 0.5000 0.5000 0.5000; neighbours 4 Li at 2.81 Å
O ×24 at 0.6295 0.0923 0.3521; neighbours 1 Si at 1.63 Å, 1 Ga at 1.82 Å, 1 Li at 1.98 Å
Volume 318.0 Å³ per formula unit, formation energy -5872 kJ/mol

---

Lowest-energy products of mixtures of solids, 0 K

GeI2 + Mg ⟶ Ge + MgI2
Formation energies (kcal/mol): GeI2 -21.4; Mg 0.0; Ge 0.0; MgI2 -87.8.
ΔE = 1×(0.0) + 1×(-87.8) − 1×(-21.4) − 1×(0.0) ≈ -66 ± 1.8 kcal/mol

ThI4 + RhI3: no products of lower energy found

MgF2 + TbF3: no products of lower energy found

9 Np2S5 + 10 Bi ⟶ 5 Bi2S3 + 6 Np3S5
Formation energies (kcal/mol): Np2S5 -251.8; Bi 0.0; Bi2S3 -34.4; Np3S5 -368.0.
ΔE = 5×(-34.4) + 6×(-368.0) − 9×(-251.8) − 10×(0.0) ≈ -114 ± 80 kcal/mol

YbBr3 + HoBr3: no products of lower energy found

GeS2 + TiS2: no products of lower energy found

---

Bond lengths by coordination number

Ge–I: neighbours 6; average length, median 2.98 Å; average length, middle 80% 2.74–2.99 Å; crystals 6; example Cu2GeI6. Sn–I: neighbours 6; average length, median 3.14 Å; average length, middle 80% 2.84–3.19 Å; crystals 18; example SnH6CNI3. Pb–I: neighbours 6; average length, median 3.20 Å; average length, middle 80% 3.16–3.22 Å; crystals 39; example PbCN2I3.

---

Lowest-energy products of mixtures of solids, 0 K

GeI4 + 13 PtI2 ⟶ Pt3Ge + 10 PtI3   -0.46 ± 0.3 eV
Sc2S3 + Zn: no products of lower energy found
Hg2Br2 + LiBr: no products of lower energy found
Ho2O3 + Au2O3: no products of lower energy found
HgBr2 + SmBr3: no products of lower energy found
Hg2F2 + SmF3: no products of lower energy found
Lu2O3 + Ho: no products of lower energy found
RbCl + FeCl2 ⟶ RbFeCl3   -0.29 ± 0.04 eV

---

Polymorphs of CuGeI3 (±7 meV/atom)

A) R3c, 165.0 Å³ per formula unit, relative energy 10 meV/atom; a = 7.346 Å, c = 21.181 Å
   Cu (0.667, 0.333, 0.075): 3 I at 2.54 Å
   Ge (0.333, 0.667, 0.178): 3 I at 2.81 Å
   I (0.002, 0.656, 0.248): 1 Cu at 2.54 Å, 1 Ge at 2.81 Å

B) Cm, 159.8 Å³ per formula unit, relative energy 0 meV/atom; a = 13.823 Å, b = 4.164 Å, c = 6.028 Å, β = 112.9 °
   Cu (0.561, 0.000, 0.944): 4 I at 2.58–2.65 Å
   Ge (0.244, 0.500, 0.439): 3 I at 2.74–2.91 Å
   I (0.402, 0.000, 0.536): 1 Cu at 2.58 Å, 2 Ge at 2.91 Å
   I (0.240, 0.500, 0.890): 1 Cu at 2.62 Å, 1 Ge at 2.74 Å
   I (0.561, 0.500, 0.215): 2 Cu at 2.65 Å

C) P1, 159.8 Å³ per formula unit, relative energy 0 meV/atom; a = 4.164 Å, b = 6.029 Å, c = 7.211 Å, α = 111.8 °, β = 106.7 °, γ = 90.1 °
   Cu (0.168, 0.944, 0.923): 4 I at 2.58–2.65 Å
   Ge (0.346, 0.439, 0.289): 3 I at 2.74–2.92 Å
   I (0.008, 0.536, 0.606): 1 Cu at 2.58 Å, 2 Ge at 2.90–2.92 Å
   I (0.346, 0.890, 0.283): 1 Cu at 2.62 Å, 1 Ge at 2.74 Å
   I (0.669, 0.214, 0.923): 2 Cu at 2.64 Å

---

Crystal structures (±0.05 eV/atom)

### Ge19P4I4
Space group P-43n (No. 218), 54 atoms in the conventional cell
Cell: a = 10.488 Å
Ge ×24 at 0.9986 0.1187 0.3069; neighbours 1 P at 2.41 Å, 3 Ge at 2.44–2.49 Å
Ge ×8 at 0.1850 0.1850 0.1850; neighbours 1 P at 2.37 Å, 3 Ge at 2.44 Å
Ge ×6 at 0.0000 0.2500 0.5000; neighbours 4 Ge at 2.45 Å
P ×8 at 0.8156 0.8156 0.8156; neighbours 4 Ge at 2.37–2.41 Å
I ×6 at 0.0000 0.5000 0.2500
I ×2 at 0.0000 0.0000 0.0000
Volume 576.8 Å³ per formula unit, formation energy -0.150 eV/atom

### AlH8C3NCl2
Space group P-1 (No. 2), 30 atoms in the conventional cell
Cell: a = 6.715 Å, b = 7.288 Å, c = 8.114 Å, α = 91.15 °, β = 112.56 °, γ = 110.74 °
Al ×2 at 0.5659 0.8650 0.0977; neighbours 2 N at 1.93 Å, 2 Cl at 2.11 Å
H ×2 at 0.3509 0.0992 0.2328; neighbours 1 C at 1.09 Å
H ×2 at 0.6273 0.1632 0.4153; neighbours 1 C at 1.09 Å
H ×2 at 0.5601 0.3478 0.2914; neighbours 1 C at 1.09 Å
H ×2 at 0.9404 0.2478 0.1127; neighbours 1 C at 1.09 Å
H ×2 at 0.8843 0.4350 0.2026; neighbours 1 C at 1.09 Å
H ×2 at 0.2218 0.3726 0.4256; neighbours 1 C at 1.09 Å
H ×2 at 0.0026 0.3305 0.5052; neighbours 1 C at 1.09 Å
H ×2 at 0.0350 0.1268 0.4127; neighbours 1 C at 1.09 Å
C ×2 at 0.5370 0.1913 0.2812; neighbours 3 H at 1.09 Å, 1 N at 1.49 Å
C ×2 at 0.8797 0.2843 0.2109; neighbours 2 H at 1.09 Å, 1 N at 1.50 Å, 1 C at 1.52 Å
C ×2 at 0.0422 0.2775 0.3999; neighbours 3 H at 1.09 Å, 1 C at 1.52 Å
N ×2 at 0.6295 0.1439 0.1529; neighbours 2 C at 1.49 Å, 2 Al at 1.93 Å
Cl ×2 at 0.3816 0.6911 0.2374; neighbours 1 Al at 2.11 Å
Cl ×2 at 0.8610 0.8057 0.1229; neighbours 1 Al at 2.11 Å
Volume 168.7 Å³ per formula unit, formation energy -0.540 eV/atom

### K2LiTbCl6
Space group Fm-3m (No. 225), 40 atoms in the conventional cell
Cell: a = 10.206 Å
K ×8 at 0.2500 0.2500 0.7500; neighbours 12 Cl at 3.61 Å
Li ×4 at 0.5000 0.5000 0.5000; neighbours 6 Cl at 2.49 Å
Tb ×4 at 0.5000 0.0000 0.5000; neighbours 6 Cl at 2.61 Å
Cl ×24 at 0.2558 0.5000 0.5000; neighbours 1 Li at 2.49 Å, 1 Tb at 2.61 Å, 4 K at 3.61 Å
Volume 265.8 Å³ per formula unit, formation energy -2.379 eV/atom

### NiScBO4
Space group Pmc2_1 (No. 26), 28 atoms in the conventional cell
Cell: a = 3.197 Å, b = 9.468 Å, c = 9.267 Å
Sc ×2 at 0.0000 0.1718 0.8905; neighbours 7 O at 1.99–2.83 Å
Sc ×2 at 0.0000 0.5564 0.8959; neighbours 6 O at 1.98–2.19 Å
Ni ×2 at 0.5000 0.3135 0.1209; neighbours 6 O at 2.00–2.15 Å
Ni ×2 at 0.5000 0.9436 0.1036; neighbours 6 O at 1.96–2.15 Å
B ×2 at 0.5000 0.6294 0.1681; neighbours 3 O at 1.36–1.40 Å
B ×2 at 0.0000 0.8743 0.8302; neighbours 3 O at 1.36–1.39 Å
O ×2 at 0.5000 0.5036 0.2470; neighbours 1 B at 1.40 Å, 1 Ni at 2.15 Å, 2 Sc at 2.19 Å
O ×2 at 0.0000 0.9968 0.7468; neighbours 1 B at 1.39 Å, 1 Sc at 2.13 Å, 2 Ni at 2.15 Å
O ×2 at 0.5000 0.7574 0.2354; neighbours 1 B at 1.36 Å, 1 Ni at 2.14 Å, 2 Sc at 2.25 Å
O ×2 at 0.0000 0.7424 0.7633; neighbours 1 B at 1.39 Å, 2 Ni at 2.14 Å, 1 Sc at 2.15 Å
O ×2 at 0.5000 0.1308 0.0123; neighbours 2 Ni at 1.96–2.00 Å, 2 Sc at 1.99 Å
O ×2 at 0.0000 0.3684 0.9887; neighbours 2 Sc at 1.98–2.07 Å, 2 Ni at 2.08 Å
O ×2 at 0.5000 0.6206 0.0210; neighbours 1 B at 1.37 Å, 2 Sc at 2.07 Å
O ×2 at 0.0000 0.8853 0.9764; neighbours 1 B at 1.36 Å, 2 Ni at 2.06 Å, 1 Sc at 2.83 Å
Volume 70.1 Å³ per formula unit, formation energy -2.769 eV/atom

---

Reaction energies between solids at 0 K

GeI2 + RbI → RbGeI3   -0.07 ± 0.04 eV
4 B2O3 + Ag2O → Ag2B8O13   -0.86 ± 0.4 eV
BaF2 + BeF2 → BaBeF4   -0.58 ± 0.04 eV

---

Lowest-energy products of mixtures of solids, 0 K

GeI2 + Ca → Ge + CaI2   -4.64 ± 0.08 eV
Sc2Se3 + 2 Ho → Sc + 2 HoSe + ScSe   -1.83 ± 0.3 eV
BeTe + Ca → Be + CaTe   -2.67 ± 0.12 eV
7 BN + 7 Eu → EuB6 + 5 EuN + EuBN2   -2.29 ± 1.8 eV
AsF5 + 2 EuF2 → AsF3 + 2 EuF3   -4.14 ± 0.09 eV
2 CeF4 + SnF2 → 2 CeF3 + SnF4   -1.81 ± 0.09 eV
Ho2Te3 + 2 Dy → Ho + 2 DyTe + HoTe   -1.13 ± 0.3 eV
AsF3 + PbF2: no products of lower energy found

---

GeI4 + Hf -> Ge + HfI4   −3.49 ± 0.12 eV
ThI4 + PtI4: no products of lower energy found
TaF5 + Ni: no products of lower energy found
2 GeS + Th -> 2 Ge + ThS2   −5.69 ± 0.4 eV

---

GeI2 + TaI5: no products of lower energy found

Er2O3 + Sn: no products of lower energy found

TcI4 + PrI3: no products of lower energy found

Lu2Se3 + W: no products of lower energy found

EuN + Sr3N2: no products of lower energy found

2 AsI3 + 3 Hg2I2 -> 2 As + 6 HgI2
Formation energies (kcal/mol): AsI3 -17.1; Hg2I2 -27.5; As 0.0; HgI2 -25.1.
ΔE = 2×(0.0) + 6×(-25.1) − 2×(-17.1) − 3×(-27.5) ≈ -34 ± 9 kcal/mol

Ga2Se3 + 6 Li -> 2 Ga + 3 Li2Se
Formation energies (kcal/mol): Ga2Se3 -85.6; Li 0.0; Ga 0.0; Li2Se -100.5.
ΔE = 2×(0.0) + 3×(-100.5) − 1×(-85.6) − 6×(0.0) ≈ -216 ± 10 kcal/mol

4 RbCl + 2 VCl5 -> Cl2 + 2 Rb2VCl6
Formation energies (kcal/mol): RbCl -104.2; VCl5 -143.2; Cl2 0.0; Rb2VCl6 -374.1.
ΔE = 1×(0.0) + 2×(-374.1) − 4×(-104.2) − 2×(-143.2) ≈ -45 ± 9 kcal/mol